# Crystal structures (computed, machine-learned potential, ±3 kJ/mol per atom)

### CaPb3Zr4O12
Space group Pm (No. 6), 20 atoms in the conventional cell
Cell: a = 5.798 Å, b = 8.156 Å, c = 5.827 Å, β = 90.11 °
Ca ×1 at 0.5076 0.5000 0.4604; neighbours 8 O at 2.42–2.77 Å
Zr ×2 at 0.9988 0.2541 0.5023; neighbours 6 O at 2.03–2.16 Å
Zr ×2 at 0.5058 0.7448 0.9991; neighbours 6 O at 2.03–2.20 Å
Pb ×1 at 0.0200 0.0000 0.9731; neighbours 6 O at 2.33–3.05 Å
Pb ×1 at 0.4887 0.0000 0.4608; neighbours 4 O at 2.34–2.74 Å
Pb ×1 at 0.0075 0.5000 0.9684; neighbours 8 O at 2.47–2.73 Å
O ×2 at 0.7126 0.6954 0.7267; neighbours 2 Zr at 2.03–2.15 Å, 1 Ca at 2.52 Å, 1 Pb at 2.73 Å
O ×2 at 0.7669 0.2923 0.2454; neighbours 2 Zr at 2.03–2.11 Å, 1 Ca at 2.59 Å, 1 Pb at 2.73 Å
O ×1 at 0.4249 0.5000 0.0498; neighbours 2 Zr at 2.07 Å, 1 Ca at 2.44 Å, 1 Pb at 2.47 Å
O ×2 at 0.2061 0.2243 0.8084; neighbours 2 Zr at 2.08–2.16 Å, 2 Pb at 2.33–2.69 Å
O ×1 at 0.5497 0.0000 0.0354; neighbours 2 Zr at 2.11 Å, 2 Pb at 2.50–2.75 Å
O ×2 at 0.2860 0.7785 0.3018; neighbours 2 Zr at 2.05–2.20 Å, 2 Pb at 2.34–3.05 Å, 1 Ca at 2.77 Å
O ×1 at 0.9529 0.0000 0.5483; neighbours 2 Zr at 2.11 Å, 2 Pb at 2.51–2.74 Å
O ×1 at 0.0971 0.5000 0.5389; neighbours 2 Zr at 2.10 Å, 1 Ca at 2.42 Å, 1 Pb at 2.56 Å
Volume 275.6 Å³ per formula unit, formation energy -5633 kJ/mol

### CaPbZr2O6
Space group P1 (No. 1), 40 atoms in the conventional cell
Cell: a = 8.163 Å, b = 8.165 Å, c = 8.167 Å, α = 89.35 °, β = 89.35 °, γ = 89.35 °
Ca ×1 at 0.0193 0.5216 0.5170; neighbours 6 O at 2.40–2.52 Å
Ca ×1 at 0.0203 0.5187 0.0241; neighbours 6 O at 2.37–2.49 Å
Ca ×1 at 0.5193 0.0230 0.0166; neighbours 6 O at 2.41–2.49 Å
Ca ×1 at 0.0212 0.0192 0.5230; neighbours 6 O at 2.37–2.52 Å
Zr ×1 at 0.7508 0.7448 0.7472; neighbours 6 O at 2.04–2.16 Å
Zr ×1 at 0.2450 0.2469 0.2508; neighbours 6 O at 2.04–2.18 Å
Zr ×1 at 0.2451 0.7507 0.2486; neighbours 6 O at 2.05–2.15 Å
Zr ×1 at 0.7490 0.2438 0.2462; neighbours 6 O at 2.05–2.14 Å
Zr ×1 at 0.2448 0.2509 0.7488; neighbours 6 O at 2.05–2.15 Å
Zr ×1 at 0.7496 0.7457 0.2424; neighbours 6 O at 2.03–2.18 Å
Zr ×1 at 0.7478 0.2467 0.7443; neighbours 6 O at 2.03–2.18 Å
Zr ×1 at 0.2431 0.7471 0.7484; neighbours 6 O at 2.04–2.15 Å
Pb ×1 at 0.5125 0.5165 0.5113; neighbours 6 O at 2.49–2.63 Å
Pb ×1 at 0.0128 0.0168 0.0083; neighbours 6 O at 2.45–2.66 Å
Pb ×1 at 0.5091 0.5100 0.0184; neighbours 6 O at 2.48–2.68 Å
Pb ×1 at 0.5144 0.0078 0.5169; neighbours 6 O at 2.51–2.62 Å
O ×1 at 0.9916 0.2776 0.1863; neighbours 2 Zr at 2.06–2.15 Å, 1 Ca at 2.37 Å, 1 Pb at 2.59 Å
O ×1 at 0.2734 0.1878 0.9928; neighbours 2 Zr at 2.07–2.18 Å, 1 Ca at 2.41 Å, 1 Pb at 2.56 Å
O ×1 at 0.1848 0.9929 0.2822; neighbours 2 Zr at 2.05–2.15 Å, 1 Ca at 2.37 Å, 1 Pb at 2.66 Å
O ×1 at 0.4911 0.6990 0.7623; neighbours 2 Zr at 2.06–2.16 Å, 2 Pb at 2.55–2.59 Å
O ×1 at 0.6999 0.7628 0.4883; neighbours 2 Zr at 2.05–2.16 Å, 2 Pb at 2.51–2.55 Å
O ×1 at 0.7791 0.4893 0.6869; neighbours 2 Zr at 2.05–2.16 Å, 1 Ca at 2.40 Å, 1 Pb at 2.63 Å
O ×1 at 0.9904 0.7777 0.6839; neighbours 2 Zr at 2.04–2.15 Å, 2 Ca at 2.37–2.52 Å
O ×1 at 0.7833 0.6864 0.9882; neighbours 2 Zr at 2.04–2.15 Å, 1 Ca at 2.38 Å, 1 Pb at 2.68 Å
O ×1 at 0.6881 0.9881 0.7739; neighbours 2 Zr at 2.06–2.18 Å, 1 Ca at 2.42 Å, 1 Pb at 2.55 Å
O ×1 at 0.4910 0.2000 0.2612; neighbours 2 Zr at 2.04–2.14 Å, 1 Ca at 2.49 Å, 1 Pb at 2.61 Å
O ×1 at 0.1864 0.2767 0.4934; neighbours 2 Zr at 2.05–2.15 Å, 2 Ca at 2.42–2.52 Å
O ×1 at 0.2643 0.4924 0.2003; neighbours 2 Zr at 2.05–2.15 Å, 1 Ca at 2.48 Å, 1 Pb at 2.48 Å
O ×1 at 0.2637 0.6952 0.4929; neighbours 2 Zr at 2.05–2.14 Å, 1 Ca at 2.47 Å, 1 Pb at 2.49 Å
O ×1 at 0.6969 0.4900 0.2615; neighbours 2 Zr at 2.05–2.14 Å, 2 Pb at 2.52 Å
O ×1 at 0.4910 0.2662 0.6983; neighbours 2 Zr at 2.05–2.14 Å, 2 Pb at 2.54–2.60 Å
O ×1 at 0.7630 0.9899 0.1953; neighbours 2 Zr at 2.03–2.12 Å, 1 Ca at 2.49 Å, 1 Pb at 2.54 Å
O ×1 at 0.9913 0.1944 0.7651; neighbours 2 Zr at 2.04–2.13 Å, 1 Pb at 2.45 Å, 1 Ca at 2.46 Å
O ×1 at 0.1948 0.7640 0.9938; neighbours 2 Zr at 2.04–2.13 Å, 1 Ca at 2.48 Å, 1 Pb at 2.53 Å
O ×1 at 0.7790 0.1843 0.4895; neighbours 2 Zr at 2.06–2.16 Å, 1 Ca at 2.40 Å, 1 Pb at 2.62 Å
O ×1 at 0.1810 0.4926 0.7772; neighbours 2 Zr at 2.05–2.15 Å, 2 Ca at 2.40–2.52 Å
O ×1 at 0.4903 0.7752 0.1849; neighbours 2 Zr at 2.07–2.18 Å, 1 Ca at 2.45 Å, 1 Pb at 2.57 Å
O ×1 at 0.2624 0.9928 0.7005; neighbours 2 Zr at 2.05–2.15 Å, 1 Ca at 2.46 Å, 1 Pb at 2.53 Å
O ×1 at 0.9911 0.6881 0.2742; neighbours 2 Zr at 2.04–2.15 Å, 2 Ca at 2.40–2.49 Å
O ×1 at 0.7019 0.2607 0.9888; neighbours 2 Zr at 2.03–2.14 Å, 1 Ca at 2.47 Å, 1 Pb at 2.57 Å
Volume 136.1 Å³ per formula unit, formation energy -3039 kJ/mol

### Ca4PdO6
Space group R-3c (No. 167), 66 atoms in the conventional cell
Cell: a = 9.249 Å, c = 11.170 Å
Ca ×6 at 0.0000 0.0000 0.2500; neighbours 6 O at 2.31 Å
Ca ×18 at 0.7006 0.6667 0.4167; neighbours 8 O at 2.43–2.67 Å
Pd ×6 at 0.3333 0.6667 0.6667; neighbours 6 O at 2.01 Å
O ×36 at 0.1914 0.0330 0.6041; neighbours 1 Pd at 2.01 Å, 5 Ca at 2.31–2.67 Å
Volume 137.9 Å³ per formula unit, formation energy -2734 kJ/mol

### Ca2PrO4
Space group Pbam (No. 55), 14 atoms in the conventional cell
Cell: a = 5.799 Å, b = 9.839 Å, c = 3.483 Å
Ca ×4 at 0.5628 0.8213 0.0000; neighbours 7 O at 2.31–2.94 Å
Pr ×2 at 0.5000 0.5000 0.5000; neighbours 6 O at 2.17–2.26 Å
O ×4 at 0.6506 0.2983 0.5000; neighbours 1 Pr at 2.17 Å, 4 Ca at 2.42–2.44 Å
O ×4 at 0.7391 0.5411 0.0000; neighbours 2 Pr at 2.26 Å, 3 Ca at 2.31–2.94 Å
Volume 99.4 Å³ per formula unit, formation energy -2207 kJ/mol

---

# Crystal structures (±0.7 kcal/mol per atom)

### SrCaPrSbO6
Space group P42_12 (No. 90), 20 atoms in the conventional cell
Cell: a = 5.819 Å, c = 8.462 Å
Sr ×2; neighbours 8 O at 2.62–2.91 Å
Ca ×2; neighbours 8 O at 2.52–2.91 Å
Pr ×2; neighbours 6 O at 2.22–2.32 Å
Sb ×2; neighbours 6 O at 1.95–1.99 Å
O ×2; neighbours 1 Sb at 1.95 Å, 1 Pr at 2.22 Å, 4 Ca at 2.91 Å
O ×2; neighbours 1 Sb at 1.99 Å, 1 Pr at 2.30 Å, 4 Sr at 2.91 Å
O ×8; neighbours 1 Sb at 1.98 Å, 1 Pr at 2.32 Å, 1 Ca at 2.52 Å, 1 Sr at 2.62 Å
Volume 143.3 Å³ per formula unit, formation energy -663 kcal/mol

### SrCaPrSbO6
Space group F-43m (No. 216), 40 atoms in the conventional cell
Cell: a = 8.191 Å
Sr ×4; neighbours 12 O at 2.90 Å
Ca ×4; neighbours 6 O at 2.16 Å
Pr ×4; neighbours 12 O at 2.90 Å
Sb ×4; neighbours 6 O at 1.94 Å
O ×24; neighbours 1 Sb at 1.94 Å, 1 Ca at 2.16 Å, 2 Pr at 2.90 Å, 2 Sr at 2.90 Å
Volume 137.4 Å³ per formula unit, formation energy -644 kcal/mol

### CaZnPr2Ti2O9
Space group P1 (No. 1), 60 atoms in the conventional cell
Cell: a = 5.429 Å, b = 5.569 Å, c = 23.170 Å, α = 90.01 °, β = 90.13 °, γ = 90.20 °
Ca ×1; neighbours 8 O at 2.31–2.75 Å
Ca ×1; neighbours 8 O at 2.31–2.75 Å
Ca ×1; neighbours 8 O at 2.32–2.77 Å
Ca ×1; neighbours 8 O at 2.33–2.77 Å
Pr ×1; neighbours 10 O at 2.34–3.27 Å
Pr ×1; neighbours 10 O at 2.32–3.29 Å
Pr ×1; neighbours 10 O at 2.33–3.29 Å
Pr ×1; neighbours 10 O at 2.34–3.24 Å
Pr ×1; neighbours 10 O at 2.33–3.24 Å
Pr ×1; neighbours 10 O at 2.31–3.19 Å
Pr ×1; neighbours 11 O at 2.31–3.33 Å
Pr ×1; neighbours 10 O at 2.36–3.26 Å
Ti ×1; neighbours 6 O at 1.88–2.16 Å
Ti ×1; neighbours 6 O at 1.88–2.16 Å
Ti ×1; neighbours 6 O at 1.89–2.07 Å
Ti ×1; neighbours 6 O at 1.91–2.04 Å
Ti ×1; neighbours 6 O at 1.89–2.05 Å
Ti ×1; neighbours 6 O at 1.88–2.07 Å
Ti ×1; neighbours 6 O at 1.92–2.01 Å
Ti ×1; neighbours 6 O at 1.94–1.96 Å
Zn ×1; neighbours 6 O at 2.07 Å
Zn ×1; neighbours 6 O at 2.07–2.10 Å
Zn ×1; neighbours 6 O at 2.06–2.11 Å
Zn ×1; neighbours 6 O at 2.06–2.12 Å
O ×1; neighbours 1 Ti at 1.95 Å, 1 Zn at 2.10 Å, 4 Pr at 2.33–3.26 Å
O ×1; neighbours 1 Ti at 1.90 Å, 1 Zn at 2.06 Å, 2 Pr at 2.36–3.13 Å, 1 Ca at 2.41 Å
O ×1; neighbours 1 Ti at 1.88 Å, 1 Zn at 2.07 Å, 2 Pr at 2.36–3.13 Å, 1 Ca at 2.43 Å
O ×1; neighbours 1 Ti at 1.92 Å, 1 Zn at 2.06 Å, 2 Pr at 2.32–3.33 Å, 2 Ca at 2.58–2.60 Å
O ×1; neighbours 1 Ti at 1.96 Å, 1 Zn at 2.09 Å, 3 Pr at 2.37–2.75 Å
O ×1; neighbours 2 Ti at 1.91–2.07 Å, 1 Pr at 2.44 Å, 2 Ca at 2.63–2.77 Å
O ×1; neighbours 1 Ti at 1.96 Å, 1 Zn at 2.08 Å, 2 Pr at 2.34–2.59 Å, 1 Ca at 2.63 Å
O ×1; neighbours 2 Ti at 1.91–2.07 Å, 1 Pr at 2.44 Å, 2 Ca at 2.63–2.77 Å
O ×1; neighbours 1 Ti at 1.91 Å, 1 Zn at 2.07 Å, 2 Pr at 2.33–2.68 Å, 1 Ca at 2.62 Å
O ×1; neighbours 1 Ti at 1.94 Å, 1 Zn at 2.07 Å, 3 Pr at 2.36–2.76 Å
O ×1; neighbours 1 Ti at 1.96 Å, 1 Zn at 2.08 Å, 3 Pr at 2.39–2.64 Å
O ×1; neighbours 2 Ti at 1.95–2.07 Å, 1 Ca at 2.44 Å, 2 Pr at 2.60–2.75 Å
O ×1; neighbours 1 Ti at 1.94 Å, 1 Zn at 2.08 Å, 1 Ca at 2.34 Å, 2 Pr at 2.54–2.61 Å
O ×1; neighbours 1 Ti at 1.93 Å, 1 Zn at 2.08 Å, 1 Ca at 2.32 Å, 2 Pr at 2.54–2.72 Å
O ×1; neighbours 2 Ti at 1.96–2.06 Å, 1 Ca at 2.44 Å, 2 Pr at 2.59–2.78 Å
O ×1; neighbours 1 Ti at 1.92 Å, 1 Zn at 2.08 Å, 4 Pr at 2.36–3.24 Å
O ×1; neighbours 2 Ti at 1.94–2.05 Å, 1 Ca at 2.32 Å, 2 Pr at 2.47–3.19 Å
O ×1; neighbours 2 Ti at 1.95–2.01 Å, 1 Ca at 2.34 Å, 2 Pr at 2.48–3.19 Å
O ×1; neighbours 2 Ti at 1.95–2.01 Å, 2 Pr at 2.40–3.11 Å, 1 Ca at 2.45 Å
O ×1; neighbours 1 Ti at 1.92 Å, 1 Zn at 2.08 Å, 4 Pr at 2.35–3.24 Å
O ×1; neighbours 2 Ti at 1.93–2.04 Å, 2 Pr at 2.39–3.12 Å, 1 Ca at 2.43 Å
O ×1; neighbours 1 Ti at 1.95 Å, 1 Zn at 2.07 Å, 2 Pr at 2.36–2.58 Å, 1 Ca at 2.67 Å
O ×1; neighbours 1 Ti at 1.94 Å, 1 Zn at 2.08 Å, 3 Pr at 2.36–2.73 Å
O ×1; neighbours 1 Ti at 1.93 Å, 1 Zn at 2.06 Å, 2 Pr at 2.31–2.68 Å, 1 Ca at 2.62 Å
O ×1; neighbours 2 Ti at 1.92–2.06 Å, 1 Pr at 2.42 Å, 2 Ca at 2.63–2.75 Å
O ×1; neighbours 1 Ti at 1.92 Å, 1 Zn at 2.06 Å, 1 Pr at 2.31 Å, 2 Ca at 2.59 Å
O ×1; neighbours 2 Ti at 1.93–2.05 Å, 1 Pr at 2.43 Å, 2 Ca at 2.63–2.75 Å
O ×1; neighbours 1 Ti at 1.96 Å, 1 Zn at 2.10 Å, 3 Pr at 2.36–2.63 Å
O ×1; neighbours 1 Ti at 1.89 Å, 1 Zn at 2.11 Å, 1 Ca at 2.32 Å, 2 Pr at 2.58–2.71 Å
O ×1; neighbours 1 Ti at 1.95 Å, 1 Zn at 2.08 Å, 3 Pr at 2.36–2.78 Å
O ×1; neighbours 1 Ti at 1.92 Å, 1 Zn at 2.12 Å, 1 Ca at 2.33 Å, 2 Pr at 2.58–2.60 Å
O ×1; neighbours 2 Ti at 1.89–2.16 Å, 1 Ca at 2.45 Å, 2 Pr at 2.61–2.79 Å
O ×1; neighbours 2 Ti at 1.88–2.16 Å, 1 Ca at 2.45 Å, 2 Pr at 2.63–2.76 Å
O ×1; neighbours 1 Ti at 1.95 Å, 1 Zn at 2.10 Å, 4 Pr at 2.34–3.27 Å
O ×1; neighbours 1 Ti at 1.88 Å, 1 Zn at 2.08 Å, 1 Ca at 2.31 Å, 2 Pr at 2.40–3.29 Å
O ×1; neighbours 1 Ti at 1.89 Å, 1 Zn at 2.07 Å, 1 Ca at 2.31 Å, 2 Pr at 2.40–3.29 Å
Volume 175.1 Å³ per formula unit, formation energy -1158 kcal/mol

### CaPt2O4
Space group P4_2/mmc (No. 131), 14 atoms in the conventional cell
Cell: a = 5.678 Å, c = 5.654 Å
Ca ×2; neighbours 8 O at 2.46 Å
Pt ×4; neighbours 4 O at 1.98 Å
O ×8; neighbours 2 Pt at 1.98 Å, 2 Ca at 2.46 Å
Volume 91.2 Å³ per formula unit, formation energy -198 kcal/mol